RbBiF3 polymorphs (computed, ±0.8 kcal/mol)

1) C2/m, 93.4 Å³ per formula unit, energy above the lowest 0.0 kcal/mol; a = 6.819 Å, b = 7.697 Å, c = 7.185 Å, β = 97.7 °
   Rb (0.500, 0.741, 0.000): 8 F at 2.68–2.97 Å
   Bi (0.733, 0.000, 0.563): 5 F at 2.26–2.42 Å
   F (0.291, 0.000, 0.126): 1 Bi at 2.26 Å, 4 Rb at 2.68–2.78 Å
   F (0.222, 0.796, 0.673): 2 Bi at 2.36–2.42 Å, 2 Rb at 2.85–2.97 Å

2) P4/nmm, 120.2 Å³ per formula unit, energy above the lowest 40.0 kcal/mol; a = 4.244 Å, c = 13.346 Å; origin choice 2
   Rb (0.750, 0.750, 0.322): 4 F at 2.67 Å
   Bi (0.250, 0.250, 0.110): 8 F at 2.44–2.58 Å
   F (0.750, 0.250, 0.800): 2 Bi at 2.44 Å, 2 Rb at 2.67 Å
   F (0.250, 0.750, 0.000): 4 Bi at 2.58 Å